Relaxed crystal structures (calculated, ±0.05 eV/atom)

Sc2CrN3
Space group Immm (No. 71), 12 atoms in the conventional cell
Cell: a = 3.051 Å, b = 3.573 Å, c = 11.824 Å
Sc ×4 at 0.0000 0.5000 0.3459; neighbours 7 N at 2.12–2.38 Å
Cr ×2 at 0.5000 0.0000 0.5000; neighbours 4 N at 1.79–1.97 Å
N ×2 at 0.0000 0.0000 0.0000; neighbours 2 Cr at 1.79 Å, 4 Sc at 2.38 Å
N ×4 at 0.0000 0.5000 0.1666; neighbours 1 Cr at 1.97 Å, 5 Sc at 2.12–2.35 Å
Volume 64.4 Å³ per formula unit, formation energy -1.303 eV/atom

CrSiN2
Space group Pbca (No. 61), 64 atoms in the conventional cell
Cell: a = 5.000 Å, b = 9.975 Å, c = 13.519 Å
Cr ×8 at 0.2223 0.4836 0.4378; neighbours 4 N at 2.05–2.22 Å
Cr ×8 at 0.2880 0.7712 0.3106; neighbours 4 N at 2.09–2.18 Å
Si ×8 at 0.1852 0.5246 0.1876; neighbours 4 N at 1.73 Å
Si ×8 at 0.2906 0.7800 0.0625; neighbours 4 N at 1.73–1.75 Å
N ×8 at 0.1427 0.9732 0.2925; neighbours 2 Si at 1.74 Å, 2 Cr at 2.08–2.16 Å
N ×8 at 0.1370 0.7741 0.4550; neighbours 2 Si at 1.73–1.75 Å, 2 Cr at 2.09–2.22 Å
N ×8 at 0.2014 0.9483 0.0810; neighbours 2 Si at 1.73–1.75 Å, 2 Cr at 2.05–2.16 Å
N ×8 at 0.1937 0.6967 0.1697; neighbours 2 Si at 1.73 Å, 2 Cr at 2.10–2.18 Å
Volume 42.1 Å³ per formula unit, formation energy -0.735 eV/atom

Relaxed crystal structures (±5 kJ/mol per atom)

CrSi7N10
Space group Pc (No. 7), 36 atoms in the conventional cell
Cell: a = 6.662 Å, b = 6.830 Å, c = 9.619 Å, β = 104.90 °
Cr ×2 at 0.9757 0.9260 0.6843; neighbours 4 N at 2.11–2.50 Å
Si ×2 at 0.5409 0.9796 0.8238; neighbours 4 N at 1.68–1.81 Å, 1 Si at 2.54 Å
Si ×2 at 0.3494 0.0210 0.0187; neighbours 4 N at 1.68–1.77 Å, 1 Si at 2.54 Å
Si ×2 at 0.1128 0.4001 0.0733; neighbours 4 N at 1.70–1.76 Å
Si ×2 at 0.6607 0.3615 0.9915; neighbours 4 N at 1.69–1.74 Å
Si ×2 at 0.8450 0.6181 0.8105; neighbours 4 N at 1.69–1.80 Å
Si ×2 at 0.2995 0.6208 0.8823; neighbours 4 N at 1.71–1.72 Å
Si ×2 at 0.4852 0.3670 0.6864; neighbours 4 N at 1.71–1.72 Å
N ×2 at 0.7490 0.8471 0.8120; neighbours 2 Si at 1.68 Å, 1 Cr at 2.24 Å
N ×2 at 0.5575 0.1342 0.9710; neighbours 3 Si at 1.69–1.75 Å
N ×2 at 0.3148 0.8705 0.8642; neighbours 3 Si at 1.72–1.81 Å, 1 Cr at 2.50 Å
N ×2 at 0.1526 0.1598 0.0416; neighbours 2 Si at 1.68–1.70 Å, 1 Cr at 2.11 Å
N ×2 at 0.2900 0.5057 0.7234; neighbours 3 Si at 1.71–1.74 Å
N ×2 at 0.4454 0.1204 0.6708; neighbours 3 Si at 1.71–1.74 Å
N ×2 at 0.8849 0.3761 0.1323; neighbours 3 Si at 1.74–1.80 Å, 1 Cr at 2.17 Å
N ×2 at 0.0778 0.5714 0.9361; neighbours 3 Si at 1.72 Å
N ×2 at 0.7011 0.4150 0.8249; neighbours 3 Si at 1.71–1.73 Å
N ×2 at 0.5000 0.5416 0.0223; neighbours 3 Si at 1.71–1.72 Å
Volume 211.5 Å³ per formula unit, formation energy -1730 kJ/mol

---

Cr5Si3N9
Space group C2/c (No. 15), 136 atoms in the conventional cell
Cell: a = 10.532 Å, b = 9.940 Å, c = 14.235 Å, β = 93.14 °
Cr ×8 at 0.2050 0.2316 0.1672; neighbours 6 N at 2.00–2.33 Å
Cr ×8 at 0.9774 0.4427 0.1518; neighbours 5 N at 1.92–2.39 Å, 1 Cr at 2.51 Å
Cr ×8 at 0.3644 0.5590 0.8746; neighbours 5 N at 1.79–2.15 Å, 1 Cr at 2.57 Å
Cr ×8 at 0.1850 0.2820 0.4183; neighbours 5 N at 1.87–2.15 Å, 2 Cr at 2.51–2.57 Å
Cr ×8 at 0.0208 0.2038 0.0023; neighbours 5 N at 2.06–2.48 Å
Si ×8 at 0.2739 0.0093 0.9829; neighbours 4 N at 1.69–1.79 Å
Si ×8 at 0.2181 0.5092 0.2300; neighbours 4 N at 1.68–1.73 Å
Si ×4 at 0.5000 0.2349 0.2500; neighbours 4 N at 1.72–1.77 Å
Si ×4 at 0.5000 0.3459 0.7500; neighbours 4 N at 1.68–1.74 Å
N ×8 at 0.2125 0.3675 0.3004; neighbours 1 Si at 1.73 Å, 4 Cr at 1.92–2.33 Å
N ×8 at 0.1832 0.4391 0.1242; neighbours 2 Si at 1.68 Å, 2 Cr at 2.16–2.22 Å
N ×8 at 0.1900 0.1181 0.0509; neighbours 1 Si at 1.73 Å, 3 Cr at 2.00–2.15 Å
N ×8 at 0.1357 0.0683 0.2387; neighbours 2 Si at 1.68 Å, 2 Cr at 2.05–2.07 Å
N ×8 at 0.1254 0.3708 0.7787; neighbours 2 Si at 1.71 Å, 2 Cr at 2.16–2.39 Å
N ×8 at 0.0014 0.2465 0.1464; neighbours 1 Si at 1.74 Å, 4 Cr at 1.97–2.15 Å
N ×8 at 0.9913 0.1735 0.8560; neighbours 1 Si at 1.77 Å, 2 Cr at 1.79–2.11 Å
N ×8 at 0.4068 0.9182 0.0258; neighbours 1 Si at 1.75 Å, 3 Cr at 1.87–2.48 Å
N ×8 at 0.3307 0.6293 0.0016; neighbours 1 Si at 1.79 Å, 4 Cr at 1.91–2.13 Å
Volume 186.0 Å³ per formula unit, formation energy -638 kJ/mol

---

CrSn3N3
Space group P6_3/m (No. 176), 14 atoms in the conventional cell
Cell: a = 10.056 Å, c = 3.377 Å
Cr ×2 at 0.6667 0.3333 0.7500; neighbours 3 N at 1.85 Å
Sn ×6 at 0.9803 0.6357 0.2500; neighbours 3 N at 2.19–2.28 Å
N ×6 at 0.8732 0.4790 0.7500; neighbours 1 Cr at 1.85 Å, 3 Sn at 2.19–2.28 Å
Volume 147.9 Å³ per formula unit, formation energy 164 kJ/mol
Same arrangement of atoms: Pb3TiN3, CoPb3N3